Relaxed crystal structure (calculated, from a machine-learned potential, ±0.03 eV per atom)

### PrClO2
Space group P1 (No. 1), 8 atoms in the conventional cell
Cell: a = 3.926 Å, b = 6.042 Å, c = 6.807 Å, α = 106.92 °, β = 90.55 °, γ = 100.37 °
Pr ×1 at 0.7754 0.5915 0.8083; neighbours 5 O at 2.26–2.59 Å, 3 Cl at 2.84–2.93 Å
Pr ×1 at 0.2206 0.4111 0.1796; neighbours 5 O at 2.13–2.50 Å, 3 Cl at 2.82–2.97 Å
Cl ×1 at 0.3159 0.7595 0.5654; neighbours 3 Pr at 2.82–2.93 Å
Cl ×1 at 0.6822 0.2340 0.4227; neighbours 3 Pr at 2.84–2.97 Å
O ×1 at 0.1567 0.9845 0.0278; neighbours 1 O at 1.33 Å, 2 Pr at 2.45–2.59 Å
O ×1 at 0.8537 0.0287 0.9754; neighbours 1 O at 1.33 Å, 2 Pr at 2.50 Å
O ×1 at 0.2340 0.4395 0.8749; neighbours 3 Pr at 2.13–2.26 Å
O ×1 at 0.7615 0.5511 0.1458; neighbours 3 Pr at 2.16–2.38 Å
Volume 75.8 Å³ per formula unit, formation energy -9.47 eV per formula unit